Crystal structures of NaCa3 (calculated, machine-learned potential, ±3 kJ/mol)

1) I4/mmm, 167.4 Å³ per formula unit, energy above the lowest 0.0 kJ/mol; a = 5.430 Å, c = 11.359 Å
   Na (0.500, 0.500, 0.500): 12 Ca at 3.84–3.93 Å
   Ca (0.500, 0.000, 0.750): 8 Ca at 3.84–3.93 Å, 4 Na at 3.93 Å
   Ca (0.000, 0.000, 0.500): 4 Na at 3.84 Å, 8 Ca at 3.93 Å
2) Fm-3m, 167.0 Å³ per formula unit, energy above the lowest 4.7 kJ/mol; a = 8.742 Å
   Na (0.500, 0.000, 0.500): 8 Ca at 3.79 Å
   Ca (0.750, 0.250, 0.750): 10 Ca at 3.79–4.37 Å, 4 Na at 3.79 Å
   Ca (0.000, 0.500, 0.000): 8 Ca at 3.79 Å

Crystal structures of NaCa3AlFe3Si8O24 (±7 meV/atom)

1) P2/c, 432.9 Å³ per formula unit, relative energy 0 meV/atom; a = 5.251 Å, b = 17.756 Å, c = 9.638 Å, β = 105.6 °
   Na: 8 O at 2.34–2.65 Å
   Ca: 8 O at 2.31–2.77 Å
   Al: 6 O at 1.86–1.98 Å
   Fe: 6 O at 2.07–2.15 Å
   Si: 4 O at 1.58–1.68 Å
   O: 1 to 2 Si at 1.58–1.68 Å, 0 to 1 Na at 2.34–2.65 Å, 0 to 2 Ca at 2.31–2.77 Å, 0 to 2 Fe at 2.07–2.15 Å, 0 to 1 Al at 1.86–1.98 Å

2) P2, 432.6 Å³ per formula unit, relative energy 0 meV/atom; a = 5.244 Å, b = 8.858 Å, c = 9.663 Å, β = 105.5 °
   Na: 8 O at 2.34–2.75 Å
   Ca: 8 O at 2.29–2.75 Å
   Al: 6 O at 1.86–2.00 Å
   Fe: 6 O at 2.05–2.16 Å
   Si: 4 O at 1.58–1.68 Å
   O: 1 to 2 Si at 1.58–1.68 Å, 0 to 2 Fe at 2.05–2.16 Å, 0 to 2 Ca at 2.29–2.75 Å, 0 to 1 Al at 1.86–2.00 Å, 0 to 1 Na at 2.34–2.75 Å

Crystal structures of NaCa3Zn3ScSi8O24 (±6 kcal/mol)

a) P2/c, 441.2 Å³ per formula unit, relative energy 0.0 kcal/mol
   Na: 8 O at 2.37–2.77 Å
   Ca: 8 O at 2.33–2.74 Å
   Sc: 6 O at 2.02–2.17 Å
   Zn: 6 O at 2.05–2.15 Å
   Si: 4 O at 1.58–1.69 Å
   O: 1 to 2 Si at 1.58–1.69 Å, 0 to 1 Na at 2.37–2.77 Å, 0 to 2 Ca at 2.33–2.74 Å, 0 to 2 Zn at 2.05–2.15 Å, 0 to 1 Sc at 2.02–2.17 Å
b) P2, 441.5 Å³ per formula unit, relative energy 0.5 kcal/mol
   Na: 8 O at 2.39–2.75 Å
   Ca: 8 O at 2.32–2.76 Å
   Sc: 6 O at 2.02–2.17 Å
   Zn: 6 O at 2.03–2.15 Å
   Si: 4 O at 1.58–1.68 Å
   O: 1 to 2 Si at 1.58–1.68 Å, 0 to 2 Zn at 2.03–2.15 Å, 0 to 2 Ca at 2.32–2.76 Å, 0 to 1 Sc at 2.02–2.17 Å, 0 to 1 Na at 2.39–2.75 Å

Crystal structures of NaCaAlFeSi4O12 (±3 kcal/mol)

A) P2, 210.0 Å³ per formula unit, relative energy 0.0 kcal/mol; a = 5.234 Å, b = 8.727 Å, c = 18.392 Å, β = 90.7 °
   Na: 8 O at 2.33–2.84 Å
   Ca: 8 O at 2.28–2.73 Å
   Al: 6 O at 1.84–2.02 Å
   Fe: 6 O at 2.02–2.16 Å
   Si: 4 O at 1.58–1.68 Å
   O: 1 to 2 Si at 1.58–1.68 Å, 0 to 2 Ca at 2.28–2.73 Å, 0 to 2 Fe at 2.02–2.16 Å, 0 to 2 Na at 2.33–2.84 Å, 0 to 2 Al at 1.84–2.02 Å
B) C2, 210.0 Å³ per formula unit, relative energy 3.4 kcal/mol; a = 9.566 Å, b = 8.744 Å, c = 15.711 Å, β = 106.5 °
   Na: 8 O at 2.30–2.85 Å
   Ca: 8 O at 2.28–2.71 Å
   Al: 6 O at 1.87–2.05 Å
   Fe: 6 O at 2.00–2.16 Å
   Si: 4 O at 1.57–1.68 Å
   O: 1 to 2 Si at 1.57–1.68 Å, 0 to 2 Ca at 2.28–2.71 Å, 0 to 2 Na at 2.30–2.85 Å, 0 to 2 Al at 1.87–2.05 Å, 0 to 2 Fe at 2.00–2.16 Å